## Crystal structures (computed, machine-learned potential, ±5 kJ/mol per atom)

TmScZn2
Space group Fm-3m (No. 225), 16 atoms in the conventional cell
Cell: a = 6.842 Å
Tm ×4 at 0.0000 0.0000 0.5000; neighbours 8 Zn at 2.96 Å, 6 Sc at 3.42 Å
Sc ×4 at 0.0000 0.0000 0.0000; neighbours 8 Zn at 2.96 Å, 6 Tm at 3.42 Å
Zn ×8 at 0.2500 0.2500 0.7500; neighbours 4 Tm at 2.96 Å, 4 Sc at 2.96 Å
Volume 80.1 Å³ per formula unit, formation energy -136 kJ/mol

Sc3V
Space group P6_3/mmc (No. 194), 8 atoms in the conventional cell
Cell: a = 6.339 Å, c = 4.939 Å
Sc ×6 at 0.3421 0.1711 0.7500; neighbours 4 V at 3.05–3.17 Å, 8 Sc at 3.09–3.25 Å
V ×2 at 0.6667 0.3333 0.2500; neighbours 12 Sc at 3.05–3.17 Å
Volume 85.9 Å³ per formula unit, formation energy 61 kJ/mol

Yb3Sc
Space group P6_3/mmc (No. 194), 8 atoms in the conventional cell
Cell: a = 7.196 Å, c = 5.818 Å
Yb ×6 at 0.3410 0.1705 0.7500; neighbours 8 Yb at 3.52–3.68 Å, 4 Sc at 3.55–3.60 Å
Sc ×2 at 0.6667 0.3333 0.2500; neighbours 12 Yb at 3.55–3.60 Å
Volume 130.4 Å³ per formula unit, formation energy 59 kJ/mol